# Mixtures of solids and their lowest-energy products at 0 K (calculated)

NbCl5 + FeCl2: no products of lower energy found

Ho2S3 + Np ⟶ 2 HoS + NpS
Formation energies (kJ/mol): Ho2S3 -1154.8; Np 0.0; HoS -438.5; NpS -367.8.
ΔE = 2×(-438.5) + 1×(-367.8) − 1×(-1154.8) − 1×(0.0) ≈ -90 ± 50 kJ/mol

Tl2Te3 + 3 Sr ⟶ 2 Tl + 3 SrTe
Formation energies (kJ/mol): Tl2Te3 -81; Sr 0; Tl 0; SrTe -390.
ΔE = 2×(0) + 3×(-390) − 1×(-81) − 3×(0) = -1089 ± 30 kJ/mol

IrSe2 + CdSe: no products of lower energy found

MnF2 + PrF3: no products of lower energy found

Rh2O3 + 3 Mn ⟶ 2 Rh + 3 MnO
Formation energies (kJ/mol): Rh2O3 -413; Mn 0; Rh 0; MnO -394.
ΔE = 2×(0) + 3×(-394) − 1×(-413) − 3×(0) = -769 ± 15 kJ/mol

CeF3 + Cr: no products of lower energy found

PbI2 + EuI2: no products of lower energy found

CaSe + Na: no products of lower energy found

8 GeSe + 4 Pu ⟶ 7 Ge + GeSe2 + 2 Pu2Se3
Formation energies (kJ/mol): GeSe -46.8; Pu 0.0; Ge 0.0; GeSe2 -93.7; Pu2Se3 -951.2.
ΔE = 7×(0.0) + 1×(-93.7) + 2×(-951.2) − 8×(-46.8) − 4×(0.0) ≈ -1622 ± 70 kJ/mol